## Crystal structures (calculated, machine-learned potential, ±1.2 kcal/mol per atom)

### Ce3SnN
Space group Pm-3m (No. 221), 5 atoms in the conventional cell
Cell: a = 4.973 Å
Ce ×3 at 0.5000 0.0000 0.0000; neighbours 2 N at 2.49 Å, 4 Sn at 3.52 Å, 8 Ce at 3.52 Å
Sn ×1 at 0.5000 0.5000 0.5000; neighbours 12 Ce at 3.52 Å
N ×1 at 0.0000 0.0000 0.0000; neighbours 6 Ce at 2.49 Å
Volume 122.9 Å³ per formula unit, formation energy -127 kcal/mol
Same arrangement of atoms: AlTi3N, Tm3SnC, Lu3GaC, Pt3SnC

### SrCeN2
Space group Ima2 (No. 46), 16 atoms in the conventional cell
Cell: a = 5.115 Å, b = 10.162 Å, c = 5.241 Å
Sr ×4 at 0.2500 0.1244 0.6155; neighbours 6 N at 2.58–2.83 Å
Ce ×4 at 0.7500 0.3752 0.6065; neighbours 6 N at 2.26–2.91 Å
N ×4 at 0.7500 0.3474 0.1585; neighbours 3 Ce at 2.28–2.91 Å, 3 Sr at 2.58–2.82 Å
N ×4 at 0.2500 0.0971 0.1217; neighbours 3 Ce at 2.26–2.57 Å, 3 Sr at 2.60–2.83 Å
Volume 68.1 Å³ per formula unit, formation energy -116 kcal/mol

### SrCeN2
Space group Cc (No. 9), 16 atoms in the conventional cell
Cell: a = 7.321 Å, b = 10.162 Å, c = 5.117 Å, β = 134.31 °
Sr ×4 at 0.6165 0.3756 0.9908; neighbours 6 N at 2.58–2.83 Å
Ce ×4 at 0.1077 0.6249 0.4833; neighbours 6 N at 2.26–2.90 Å
N ×4 at 0.6595 0.6526 0.0330; neighbours 3 Ce at 2.28–2.90 Å, 3 Sr at 2.58–2.82 Å
N ×4 at 0.1227 0.4029 0.4915; neighbours 3 Ce at 2.26–2.61 Å, 3 Sr at 2.60–2.83 Å
Volume 68.1 Å³ per formula unit, formation energy -116 kcal/mol